## Crystal structures of Ba6MgIr6O18 (computed, from a machine-learned potential, ±20 kJ/mol)

a) P-1, 424.1 Å³ per formula unit, relative energy 0.0 kJ/mol
   Ba: 10 to 12 O at 2.63–3.30 Å
   Mg: 6 O at 2.01–2.14 Å
   Ir: 4 to 6 O at 1.94–2.09 Å, 0 to 1 Ir at 2.53 Å
   O: 0 to 1 Mg at 2.01–2.14 Å, 1 to 2 Ir at 1.94–2.09 Å, 3 to 4 Ba at 2.63–3.30 Å

b) Cm, 418.8 Å³ per formula unit, relative energy 95.8 kJ/mol
   Ba: 11 to 12 O at 2.48–3.59 Å
   Mg: 5 O at 1.99–2.03 Å
   Ir: 6 O at 1.99–2.15 Å
   O: 2 Ir at 1.99–2.15 Å, 3 to 4 Ba at 2.48–3.59 Å, 0 to 1 Mg at 1.99–2.03 Å

c) P1, 416.7 Å³ per formula unit, relative energy 92.7 kJ/mol
   Ba: 11 to 12 O at 2.43–3.59 Å
   Mg: 5 O at 1.95–2.04 Å
   Ir: 6 O at 1.92–2.17 Å
   O: 0 to 1 Mg at 1.95–2.04 Å, 2 Ir at 1.92–2.17 Å, 3 to 4 Ba at 2.43–3.59 Å

d) P1, 426.2 Å³ per formula unit, relative energy 180.7 kJ/mol
   Ba: 10 to 12 O at 2.55–3.41 Å
   Mg: 4 O at 1.91–2.11 Å
   Ir: 3 to 6 O at 1.87–2.17 Å
   O: 1 to 2 Ir at 1.87–2.17 Å, 3 to 4 Ba at 2.55–3.41 Å, 0 to 1 Mg at 1.91–2.11 Å


## Crystal structures of Ba6N3Br2Cl (±7 meV/atom)

a) P-3m1, 337.7 Å³ per formula unit, relative energy 0 meV/atom; a = 4.109 Å, c = 23.101 Å
   Ba (0.333, 0.667, 0.901): 3 N at 2.79 Å, 3 Cl at 3.29 Å
   Ba (0.000, 0.000, 0.225): 3 N at 2.79 Å, 3 Br at 3.41 Å
   Ba (0.667, 0.333, 0.563): 3 N at 2.79 Å, 3 Br at 3.41 Å
   Br (0.667, 0.333, 0.331): 6 Ba at 3.41 Å
   N (0.667, 0.333, 0.838): 6 Ba at 2.79 Å
   N (0.000, 0.000, 0.500): 6 Ba at 2.79 Å
   Cl (0.000, 0.000, 0.000): 6 Ba at 3.29 Å
b) C2/m, 337.9 Å³ per formula unit, relative energy 3 meV/atom; a = 21.350 Å, b = 4.109 Å, c = 8.064 Å, β = 107.2 °
   Ba (0.576, 0.500, 0.689): 3 N at 2.78 Å, 1 Cl at 3.37 Å, 2 Br at 3.38 Å
   Ba (0.742, 0.000, 0.685): 3 N at 2.78 Å, 3 Br at 3.38 Å
   Ba (0.912, 0.500, 0.695): 3 N at 2.78–2.80 Å, 2 Cl at 3.33 Å, 1 Br at 3.36 Å
   Br (0.667, 0.000, 0.001): 6 Ba at 3.36–3.39 Å
   N (0.000, 0.500, 0.500): 6 Ba at 2.78 Å
   N (0.665, 0.500, 0.497): 6 Ba at 2.78–2.80 Å
   Cl (0.000, 0.000, 0.000): 6 Ba at 3.33–3.37 Å


## Crystal structures of Ba6YI15 (±3 kcal/mol)

1) P-1, 1103.3 Å³ per formula unit, energy above the lowest 10.4 kcal/mol; a = 11.633 Å, b = 11.636 Å, c = 32.629 Å, α = 91.6 °, β = 91.6 °, γ = 90.5 °
   Ba: 7 to 8 I at 3.39–4.54 Å
   Y: 7 I at 3.06–3.21 Å
   I: 0 to 1 Y at 3.06–3.21 Å, 2 to 3 Ba at 3.39–4.54 Å

2) P2_1/c, 957.5 Å³ per formula unit, energy above the lowest 0.0 kcal/mol; a = 15.327 Å, b = 13.831 Å, c = 19.095 Å, β = 108.9 °
   Ba: 8 I at 3.33–4.13 Å
   Y: 6 I at 2.93–3.06 Å
   I: 2 to 4 Ba at 3.33–4.13 Å, 0 to 1 Y at 2.93–3.06 Å


## Crystal structures of Ba8CuSi16 (±7 meV/atom)

1) P1, 699.0 Å³ per formula unit, relative energy 108 meV/atom
   Ba: 7 to 11 Si at 3.10–3.91 Å, 0 to 1 Cu at 3.05–4.06 Å, 6 to 9 Ba at 3.80–5.23 Å
   Cu: 5 Si at 2.36–2.54 Å, 4 Ba at 3.05–4.06 Å
   Si: 2 to 4 Si at 2.35–2.53 Å, 3 to 6 Ba at 3.10–3.91 Å, 0 to 1 Cu at 2.36–2.54 Å
2) P1, 685.4 Å³ per formula unit, relative energy 102 meV/atom
   Ba: 7 to 12 Si at 3.11–4.05 Å, 6 to 8 Ba at 3.92–5.29 Å, 0 to 2 Cu at 3.13–3.45 Å
   Cu: 3 Si at 2.32–2.43 Å, 4 Ba at 3.13–3.45 Å
   Si: 2 to 4 Si at 2.33–2.62 Å, 3 to 6 Ba at 3.11–4.05 Å, 0 to 1 Cu at 2.32–2.43 Å
3) P1, 685.0 Å³ per formula unit, relative energy 84 meV/atom
   Ba: 7 to 13 Si at 3.24–3.99 Å, 0 to 1 Cu at 3.25–3.71 Å, 5 to 8 Ba at 3.95–4.96 Å
   Cu: 4 Si at 2.32–2.44 Å, 5 Ba at 3.25–3.71 Å
   Si: 2 to 4 Si at 2.31–2.55 Å, 3 to 6 Ba at 3.24–3.99 Å, 0 to 1 Cu at 2.32–2.44 Å
4) Pm, 692.8 Å³ per formula unit, relative energy 0 meV/atom
   Ba: 9 to 11 Si at 3.30–3.88 Å, 8 Ba at 4.28–4.94 Å, 0 to 2 Cu at 3.03–3.45 Å
   Cu: 3 Si at 2.23–2.33 Å, 4 Ba at 3.03–3.45 Å
   Si: 3 Si at 2.35–2.65 Å, 4 to 5 Ba at 3.30–3.88 Å, 0 to 1 Cu at 2.23–2.33 Å


## Crystal structures of Ba8Fe8O21 (±6 kcal/mol)

A) P1, 514.9 Å³ per formula unit, energy above the lowest 10.3 kcal/mol; a = 5.630 Å, b = 5.704 Å, c = 18.643 Å, α = 82.0 °, β = 89.4 °, γ = 60.5 °
   Ba: 10 to 11 O at 2.68–3.14 Å
   Fe: 4 to 6 O at 1.78–2.45 Å
   O: 1 to 2 Fe at 1.78–2.45 Å, 4 Ba at 2.68–3.14 Å

B) P1, 519.8 Å³ per formula unit, energy above the lowest 0.0 kcal/mol; a = 5.656 Å, b = 5.688 Å, c = 18.784 Å, α = 81.6 °, β = 88.8 °, γ = 60.6 °
   Ba: 9 to 12 O at 2.54–3.60 Å
   Fe: 4 to 6 O at 1.79–2.34 Å
   O: 1 to 2 Fe at 1.79–2.34 Å, 4 Ba at 2.54–3.60 Å


## Crystal structures of BaAg2 (±0.5 kcal/mol)

a) P6/mmm, 86.6 Å³ per formula unit, relative energy 0.0 kcal/mol; a = 4.849 Å, c = 4.253 Å
   Ba (0.000, 0.000, 0.500): 12 Ag at 3.52 Å, 8 Ba at 4.25–4.85 Å
   Ag (0.333, 0.667, 0.000): 3 Ag at 2.80 Å, 6 Ba at 3.52 Å
b) Imma, 82.7 Å³ per formula unit, relative energy 0.1 kcal/mol; a = 4.940 Å, b = 7.975 Å, c = 8.394 Å
   Ba (0.000, 0.250, 0.959): 12 Ag at 3.39–3.61 Å, 6 Ba at 4.05–4.94 Å
   Ag (0.500, 0.053, 0.164): 4 Ag at 2.86–3.13 Å, 6 Ba at 3.39–3.61 Å